Relaxed crystal structures (computed, ±3 kJ/mol per atom)

Ba3YRu2O9
Space group P6_3/mmc (No. 194), 30 atoms in the conventional cell
Cell: a = 5.859 Å, c = 14.423 Å
Ba ×4 at 0.6667 0.3333 0.0949
Ba ×2 at 0.0000 0.0000 0.2500
Y ×2 at 0.0000 0.0000 0.5000
Ru ×4 at 0.3333 0.6667 0.1632
O ×12 at 0.8241 0.6481 0.5883
O ×6 at 0.9780 0.4890 0.7500
Volume 214.4 Å³ per formula unit, formation energy -3610 kJ/mol

---

Ba2YRuO6
Space group Fm-3m (No. 225), 40 atoms in the conventional cell
Cell: a = 8.305 Å
Ba ×8 at 0.2500 0.7500 0.7500
Y ×4 at 0.5000 0.5000 0.0000
Ru ×4 at 0.0000 0.0000 0.5000
O ×24 at 0.0000 0.0000 0.7344
Volume 143.2 Å³ per formula unit, formation energy -2650 kJ/mol